## Lowest-energy products of mixtures of solids, 0 K (computed, from a machine-learned potential)

ZrSe2 + Pr2Se3 -> Pr2ZrSe5   -0.36 ± 0.2 eV
SmF3 + Ta: no products of lower energy found


BeBr2 + IrBr3: no products of lower energy found
2 CdO + Th -> 2 Cd + ThO2   -7.47 ± 0.1 eV
Si3N4 + LuN: no products of lower energy found
SbBr3 + Gd -> Sb + GdBr3   -5.80 ± 0.1 eV


GaF3 + AsF3: no products of lower energy found

3 Ag2O + 2 Sm = 6 Ag + Sm2O3
Formation energies (kcal/mol): Ag2O −8; Sm 0; Ag 0; Sm2O3 −434.
ΔE = 6×(0) + 1×(−434) − 3×(−8) − 2×(0) = −410 ± 5 kcal/mol

3 K2S + 2 Ce = 5 K + CeS + KCeS2
Formation energies (kcal/mol): K2S −86.7; Ce 0.0; K 0.0; CeS −109.6; KCeS2 −199.2.
ΔE = 5×(0.0) + 1×(−109.6) + 1×(−199.2) − 3×(−86.7) − 2×(0.0) ≈ −49 ± 9 kcal/mol

RuF4 + NiF2: no products of lower energy found

TiSe2 + MgSe: no products of lower energy found

WBr4 + 2 Be = W + 2 BeBr2
Formation energies (kcal/mol): WBr4 −60; Be 0; W 0; BeBr2 −85.
ΔE = 1×(0) + 2×(−85) − 1×(−60) − 2×(0) = −110 ± 3 kcal/mol

FeCl2 + DyCl3: no products of lower energy found

3 CuS + 3 Tl = Tl2S + TlCu3S2
Formation energies (kcal/mol): CuS −13; Tl 0; Tl2S −20; TlCu3S2 −44.
ΔE = 1×(−20) + 1×(−44) − 3×(−13) − 3×(0) = −25 ± 7 kcal/mol


YF3 + Tl: no products of lower energy found
3 NbF5 + 5 Al → 3 Nb + 5 AlF3   -498 ± 10 kcal/mol
Pm2Se3 + ZnSe: no products of lower energy found
TcS2 + H2S: no products of lower energy found